Crystal structures (computed, machine-learned potential, ±5 kJ/mol per atom)

In3TaO7
Space group P1 (No. 1), 22 atoms in the conventional cell
Cell: a = 6.212 Å, b = 6.251 Å, c = 7.253 Å, α = 74.47 °, β = 87.95 °, γ = 80.28 °
Ta ×1 at 0.9981 0.0072 0.9972; neighbours 6 O at 1.85–2.04 Å
Ta ×1 at 0.9995 0.9574 0.5214; neighbours 6 O at 1.89–2.64 Å
In ×1 at 0.2748 0.4471 0.8899; neighbours 7 O at 2.04–2.40 Å
In ×1 at 0.2606 0.4430 0.4060; neighbours 6 O at 2.12–2.43 Å
In ×1 at 0.4628 0.9926 0.2513; neighbours 7 O at 2.06–2.47 Å
In ×1 at 0.5226 0.9896 0.7504; neighbours 7 O at 2.06–2.52 Å
In ×1 at 0.7413 0.4964 0.6055; neighbours 8 O at 2.12–2.89 Å
In ×1 at 0.7194 0.5299 0.1238; neighbours 6 O at 2.10–2.25 Å
O ×1 at 0.2798 0.0571 0.5215; neighbours 1 Ta at 1.95 Å, 3 In at 2.19–2.32 Å
O ×1 at 0.1278 0.7313 0.9622; neighbours 1 Ta at 1.85 Å, 1 In at 2.04 Å
O ×1 at 0.3069 0.0796 0.9616; neighbours 1 Ta at 2.04 Å, 3 In at 2.13–2.24 Å
O ×1 at 0.0563 0.6379 0.6213; neighbours 1 Ta at 1.91 Å, 3 In at 2.30–2.43 Å
O ×1 at 0.0772 0.9368 0.2695; neighbours 2 Ta at 1.91–1.97 Å, 1 In at 2.47 Å
O ×1 at 0.4380 0.3440 0.1700; neighbours 4 In at 2.10–2.23 Å
O ×1 at 0.4588 0.3411 0.6635; neighbours 4 In at 2.09–2.16 Å
O ×1 at 0.5105 0.6461 0.3496; neighbours 4 In at 2.06–2.28 Å
O ×1 at 0.5814 0.6431 0.8242; neighbours 4 In at 2.06–2.40 Å
O ×1 at 0.8905 0.1144 0.7222; neighbours 2 Ta at 2.00–2.03 Å, 2 In at 2.35–2.52 Å
O ×1 at 0.9345 0.3975 0.3754; neighbours 3 In at 2.12–2.19 Å, 1 Ta at 2.64 Å
O ×1 at 0.7205 0.8995 0.0606; neighbours 1 Ta at 1.95 Å, 3 In at 2.18–2.49 Å
O ×1 at 0.9389 0.3332 0.9825; neighbours 1 Ta at 1.98 Å, 3 In at 2.10–2.89 Å
O ×1 at 0.6999 0.9750 0.4706; neighbours 1 Ta at 1.89 Å, 3 In at 2.17–2.86 Å
Volume 133.7 Å³ per formula unit, formation energy −2361 kJ/mol

---

ZnNiBiP2O9
Space group P2_12_12_1 (No. 19), 56 atoms in the conventional cell
Cell: a = 6.432 Å, b = 8.385 Å, c = 12.846 Å
Zn ×4 at 0.7571 0.7229 0.2896; neighbours 4 O at 1.95–2.10 Å
Ni ×4 at 0.5562 0.7559 0.4952; neighbours 6 O at 1.87–2.16 Å
Bi ×4 at 0.7963 0.1252 0.4097; neighbours 7 O at 2.11–2.81 Å
P ×4 at 0.2700 0.0608 0.4102; neighbours 4 O at 1.51–1.55 Å
P ×4 at 0.7164 0.0949 0.1765; neighbours 4 O at 1.51–1.57 Å
O ×4 at 0.9977 0.3692 0.8725; neighbours 1 P at 1.57 Å, 1 Ni at 1.92 Å, 1 Zn at 2.10 Å
O ×4 at 0.8848 0.0821 0.0907; neighbours 1 P at 1.55 Å, 1 Ni at 1.87 Å
O ×4 at 0.2128 0.1132 0.9422; neighbours 1 P at 1.52 Å, 2 Ni at 2.07–2.16 Å
O ×4 at 0.8116 0.8228 0.4276; neighbours 2 Ni at 1.94–1.97 Å, 1 Zn at 1.99 Å, 1 Bi at 2.55 Å
O ×4 at 0.7069 0.9377 0.2336; neighbours 1 P at 1.51 Å, 1 Zn at 1.97 Å, 1 Bi at 2.81 Å
O ×4 at 0.3736 0.9199 0.8145; neighbours 1 P at 1.55 Å, 1 Zn at 1.95 Å, 1 Bi at 2.48 Å
O ×4 at 0.5247 0.6297 0.1248; neighbours 1 P at 1.51 Å, 1 Bi at 2.11 Å
O ×4 at 0.7235 0.7725 0.7538; neighbours 1 P at 1.54 Å, 1 Bi at 2.18 Å
O ×4 at 0.8263 0.6587 0.0010; neighbours 1 P at 1.54 Å, 2 Bi at 2.30–2.70 Å
Volume 173.2 Å³ per formula unit, formation energy −2559 kJ/mol

---

BaDy2MnO5
Space group Pnma (No. 62), 36 atoms in the conventional cell
Cell: a = 12.391 Å, b = 5.741 Å, c = 7.113 Å
Ba ×4 at 0.3998 0.2500 0.9170; neighbours 11 O at 2.75–3.33 Å
Dy ×4 at 0.7933 0.2500 0.1253; neighbours 7 O at 2.29–2.40 Å
Dy ×4 at 0.5742 0.2500 0.4003; neighbours 7 O at 2.28–2.37 Å
Mn ×4 at 0.1520 0.2500 0.6909; neighbours 5 O at 2.02–2.14 Å
O ×8 at 0.9356 0.0007 0.1653; neighbours 1 Mn at 2.07 Å, 3 Dy at 2.28–2.37 Å, 2 Ba at 3.07–3.33 Å
O ×8 at 0.7241 0.4993 0.3626; neighbours 1 Mn at 2.14 Å, 3 Dy at 2.36 Å, 2 Ba at 2.90–3.04 Å
O ×4 at 0.6011 0.2500 0.0791; neighbours 1 Mn at 2.02 Å, 2 Dy at 2.31–2.40 Å, 3 Ba at 2.75–2.87 Å
Volume 126.5 Å³ per formula unit, formation energy −2846 kJ/mol

---

CsNaMo3O10
Space group Pnma (No. 62), 60 atoms in the conventional cell
Cell: a = 8.035 Å, b = 7.553 Å, c = 18.900 Å
Cs ×4 at 0.3950 0.2500 0.2809; neighbours 9 O at 3.00–3.97 Å
Na ×4 at 0.3182 0.2500 0.5160; neighbours 6 O at 2.27–2.77 Å
Mo ×8 at 0.0935 0.5035 0.4128; neighbours 6 O at 1.70–2.39 Å
Mo ×4 at 0.2789 0.2500 0.0517; neighbours 6 O at 1.71–2.36 Å
O ×4 at 0.4034 0.2500 0.9384; neighbours 3 Mo at 1.92–2.36 Å
O ×4 at 0.2210 0.2500 0.1392; neighbours 1 Mo at 1.72 Å, 2 Cs at 3.02 Å
O ×8 at 0.3566 0.0090 0.0375; neighbours 3 Mo at 1.94–2.39 Å, 1 Na at 2.44 Å
O ×4 at 0.0965 0.2500 0.0048; neighbours 1 Mo at 1.71 Å, 1 Na at 2.27 Å
O ×8 at 0.0397 0.5172 0.3258; neighbours 1 Mo at 1.70 Å, 2 Cs at 3.08–3.60 Å
O ×4 at 0.0425 0.2500 0.4284; neighbours 3 Mo at 1.98–2.15 Å, 1 Na at 2.77 Å, 1 Cs at 3.97 Å
O ×8 at 0.3023 0.0452 0.4112; neighbours 1 Mo at 1.72 Å, 1 Na at 2.52 Å, 1 Cs at 3.00 Å
Volume 286.7 Å³ per formula unit, formation energy −3015 kJ/mol

---

Y5O4F7
Space group Aea2 (No. 41), 128 atoms in the conventional cell
Cell: a = 10.782 Å, b = 27.545 Å, c = 5.512 Å
Y ×8 at 0.8965 0.5496 0.7503; neighbours 4 O at 2.21–2.30 Å, 4 F at 2.26–2.84 Å
Y ×8 at 0.8953 0.9507 0.7442; neighbours 4 O at 2.19–2.33 Å, 4 F at 2.26–2.75 Å
Y ×8 at 0.8878 0.7486 0.7705; neighbours 6 F at 2.23–2.37 Å, 2 O at 2.25–2.29 Å
Y ×8 at 0.8962 0.8525 0.1930; neighbours 3 O at 2.19–2.29 Å, 4 F at 2.22–2.39 Å
Y ×8 at 0.8916 0.6483 0.2208; neighbours 3 O at 2.16–2.32 Å, 5 F at 2.25–2.81 Å
O ×8 at 0.9861 0.6001 0.4677; neighbours 4 Y at 2.16–2.30 Å
O ×8 at 0.9872 0.8972 0.4704; neighbours 4 Y at 2.19–2.33 Å
O ×8 at 0.9825 0.7025 0.4905; neighbours 4 Y at 2.25–2.32 Å
O ×4 at 0.0000 0.0000 0.5080; neighbours 4 Y at 2.19–2.27 Å
O ×4 at 0.0000 0.0000 0.0080; neighbours 4 Y at 2.21–2.29 Å
F ×8 at 0.7479 0.9990 0.9088; neighbours 4 Y at 2.26–2.84 Å
F ×8 at 0.7720 0.5869 0.0865; neighbours 3 Y at 2.25–2.51 Å
F ×8 at 0.7705 0.9113 0.0662; neighbours 3 Y at 2.22–2.48 Å
F ×8 at 0.8033 0.6706 0.8493; neighbours 3 Y at 2.30–2.37 Å
F ×8 at 0.7871 0.8233 0.8438; neighbours 3 Y at 2.29–2.39 Å
F ×8 at 0.8079 0.7437 0.1441; neighbours 3 Y at 2.23–2.81 Å
F ×8 at 0.9737 0.7999 0.4914; neighbours 4 Y at 2.28–2.40 Å
Volume 204.6 Å³ per formula unit, formation energy −6670 kJ/mol

---

Y2Co17
Space group R-3m (No. 166), 57 atoms in the conventional cell
Cell: a = 8.287 Å, c = 12.101 Å
Y ×6 at 0.6667 0.3333 0.9899; neighbours 19 Co at 2.97–3.21 Å, 1 Y at 3.79 Å
Co ×9 at 0.8333 0.6667 0.1667; neighbours 10 Co at 2.37–2.54 Å, 2 Y at 3.21 Å
Co ×18 at 0.6223 0.6667 0.6667; neighbours 10 Co at 2.37–2.66 Å, 2 Y at 2.97 Å
Co ×18 at 0.4988 0.9975 0.8464; neighbours 9 Co at 2.39–2.58 Å, 3 Y at 2.97–3.17 Å
Co ×6 at 0.6667 0.3333 0.2372; neighbours 13 Co at 2.33–2.66 Å, 1 Y at 2.99 Å
Volume 239.9 Å³ per formula unit, formation energy −186 kJ/mol
Same arrangement of atoms: Ho2Zn17, Dy2Zn17, Gd2Zn17, Pu2Zn17

---

Y2InCl7
Space group Pnma (No. 62), 40 atoms in the conventional cell
Cell: a = 12.521 Å, b = 6.857 Å, c = 12.567 Å
Y ×4 at 0.2651 0.7500 0.9650; neighbours 7 Cl at 2.67–2.77 Å
Y ×4 at 0.2511 0.7500 0.6631; neighbours 7 Cl at 2.67–2.70 Å
In ×4 at 0.4638 0.7500 0.2998; neighbours 6 Cl at 3.31–3.42 Å
Cl ×8 at 0.6272 0.0089 0.4550; neighbours 2 Y at 2.67–2.69 Å, 1 In at 3.34 Å
Cl ×8 at 0.8866 0.9899 0.4156; neighbours 2 Y at 2.67–2.70 Å, 1 In at 3.31 Å
Cl ×4 at 0.6012 0.7500 0.6824; neighbours 2 Y at 2.70–2.77 Å
Cl ×8 at 0.8296 0.5040 0.6883; neighbours 2 Y at 2.69–2.70 Å, 1 In at 3.42 Å
Volume 269.8 Å³ per formula unit, formation energy −2256 kJ/mol

---

LiFeF4
Space group P1 (No. 1), 12 atoms in the conventional cell
Cell: a = 5.003 Å, b = 5.640 Å, c = 5.974 Å, α = 62.40 °, β = 68.65 °, γ = 89.93 °
Li ×1 at 0.5725 0.1249 0.9152; neighbours 4 F at 1.86–1.91 Å
Li ×1 at 0.9278 0.5337 0.0823; neighbours 4 F at 1.86–1.92 Å
Fe ×1 at 0.2489 0.1523 0.5010; neighbours 6 F at 1.82–2.05 Å
Fe ×1 at 0.7494 0.8070 0.5000; neighbours 6 F at 1.83–2.06 Å
F ×1 at 0.9849 0.7745 0.7104; neighbours 1 Li at 1.90 Å, 2 Fe at 1.97–2.05 Å
F ×1 at 0.9804 0.2259 0.7515; neighbours 1 Fe at 1.82 Å, 1 Li at 1.87 Å
F ×1 at 0.4847 0.9806 0.7114; neighbours 1 Li at 1.91 Å, 2 Fe at 1.96–2.06 Å
F ×1 at 0.5009 0.4760 0.7558; neighbours 1 Fe at 1.83 Å, 1 Li at 1.86 Å
F ×1 at 0.9969 0.7260 0.2447; neighbours 1 Fe at 1.83 Å, 1 Li at 1.86 Å
F ×1 at 0.0146 0.1876 0.2890; neighbours 1 Li at 1.92 Å, 2 Fe at 1.97–2.06 Å
F ×1 at 0.5187 0.4702 0.2502; neighbours 1 Fe at 1.82 Å, 1 Li at 1.87 Å
F ×1 at 0.5131 0.9808 0.2902; neighbours 1 Li at 1.90 Å, 2 Fe at 1.97–2.04 Å
Volume 68.1 Å³ per formula unit, formation energy −1590 kJ/mol